Mixtures of solids and their lowest-energy products at 0 K (calculated)

LuCl3 + Er → Lu + ErCl3   -4 ± 2 kcal/mol
OsS2 + La2S3: no products of lower energy found
2 Bi2Te3 + 2 Cr → Bi4Te3 + Cr2Te3   -24 ± 11 kcal/mol
SnSe + OsSe2: no products of lower energy found
PbBr2 + AuBr3: no products of lower energy found
Lu2O3 + Ho2O3: no products of lower energy found

---

PdTe + CaTe: no products of lower energy found

EuO + Fe: no products of lower energy found

WCl4 + 2 Be -> W + 2 BeCl2
Formation energies (kJ/mol): WCl4 -467; Be 0; W 0; BeCl2 -501.
ΔE = 1×(0) + 2×(-501) − 1×(-467) − 2×(0) = -535 ± 13 kJ/mol

Bi2Se3 + Np2Se5: no products of lower energy found

---

3 Na2O + Sb2O5 → 2 Na3SbO4   -166 ± 6 kcal/mol
Sm2O3 + EuO: no products of lower energy found
2 XeF6 + 3 Ti → 2 Xe + 3 TiF4   -1039 ± 8 kcal/mol